Crystal structures (calculated, ±1.2 kcal/mol per atom)

### EuZnGe
Space group P6_3/mmc (No. 194), 12 atoms in the conventional cell
Cell: a = 4.292 Å, c = 17.549 Å
Eu ×2 at 0.0000 0.0000 0.0000; neighbours 6 Ge at 3.28 Å, 6 Zn at 3.31 Å, 8 Eu at 4.29–4.39 Å
Eu ×2 at 0.0000 0.0000 0.7500; neighbours 6 Zn at 3.31 Å, 6 Ge at 3.33 Å, 8 Eu at 4.29–4.39 Å
Zn ×4 at 0.6667 0.3333 0.8749; neighbours 3 Ge at 2.48 Å, 6 Eu at 3.31 Å
Ge ×4 at 0.3333 0.6667 0.8772; neighbours 3 Zn at 2.48 Å, 6 Eu at 3.28–3.33 Å
Volume 70.0 Å³ per formula unit, formation energy -42 kcal/mol
Same arrangement of atoms: NdNiAs, PrNiP, YNiP, TmNiP

### Li2VF6
Space group P1 (No. 1), 54 atoms in the conventional cell
Cell: a = 8.358 Å, b = 8.422 Å, c = 9.590 Å, α = 85.69 °, β = 85.22 °, γ = 62.44 °
Li ×1 at 0.3106 0.9841 0.7215; neighbours 5 F at 1.83–2.01 Å
Li ×1 at 0.9487 0.6517 0.4386; neighbours 4 F at 1.80–1.90 Å
Li ×1 at 0.9368 0.4256 0.9796; neighbours 4 F at 1.81–1.95 Å
Li ×1 at 0.3421 0.6580 0.9920; neighbours 6 F at 1.96–2.10 Å
Li ×1 at 0.2061 0.7941 0.2575; neighbours 5 F at 1.86–2.17 Å
Li ×1 at 0.0097 0.6993 0.7758; neighbours 5 F at 1.86–2.07 Å
Li ×1 at 0.6520 0.3661 0.4938; neighbours 6 F at 1.89–2.27 Å
Li ×1 at 0.6521 0.3395 0.0037; neighbours 6 F at 1.94–2.11 Å
Li ×1 at 0.5568 0.0787 0.5333; neighbours 4 F at 1.82–1.94 Å
Li ×1 at 0.0484 0.3413 0.5609; neighbours 4 F at 1.84–1.91 Å
Li ×1 at 0.6821 0.0066 0.2514; neighbours 6 F at 1.98–2.11 Å
Li ×1 at 0.3605 0.0404 0.0584; neighbours 4 F at 1.80–1.92 Å
V ×1 at 0.9939 0.0007 0.5009; neighbours 6 F at 1.75–1.92 Å
V ×1 at 0.6650 0.6624 0.7331; neighbours 6 F at 1.76–1.95 Å
V ×1 at 0.9930 0.0075 0.9922; neighbours 6 F at 1.78–1.96 Å
V ×1 at 0.6536 0.6669 0.2251; neighbours 6 F at 1.77–1.90 Å
V ×1 at 0.3439 0.3406 0.7740; neighbours 6 F at 1.76–1.91 Å
V ×1 at 0.3340 0.3462 0.2731; neighbours 6 F at 1.77–1.89 Å
F ×1 at 0.9145 0.9092 0.6489; neighbours 1 V at 1.79 Å, 1 Li at 1.94 Å
F ×1 at 0.9221 0.9278 0.1516; neighbours 1 V at 1.79 Å, 1 Li at 1.98 Å
F ×1 at 0.5623 0.8844 0.6342; neighbours 2 Li at 1.82–2.00 Å, 1 V at 1.88 Å
F ×1 at 0.5767 0.8932 0.1280; neighbours 2 Li at 1.80–2.05 Å, 1 V at 1.90 Å
F ×1 at 0.7680 0.7472 0.8411; neighbours 1 V at 1.78 Å, 1 Li at 1.93 Å
F ×1 at 0.7424 0.7689 0.3469; neighbours 2 Li at 1.81–1.99 Å, 1 V at 1.88 Å
F ×1 at 0.2047 0.9322 0.5841; neighbours 1 V at 1.82 Å, 1 Li at 1.83 Å
F ×1 at 0.8913 0.5783 0.6197; neighbours 2 Li at 1.90 Å, 1 V at 1.95 Å
F ×1 at 0.4464 0.7568 0.8354; neighbours 1 V at 1.85 Å, 2 Li at 1.99 Å
F ×1 at 0.2268 0.9084 0.0788; neighbours 3 Li at 1.90–2.08 Å, 1 V at 1.96 Å
F ×1 at 0.8613 0.5876 0.1223; neighbours 1 V at 1.78 Å, 1 Li at 1.86 Å
F ×1 at 0.4367 0.7535 0.3132; neighbours 1 V at 1.77 Å, 1 Li at 1.91 Å
F ×1 at 0.5932 0.5645 0.6129; neighbours 1 V at 1.76 Å, 1 Li at 1.94 Å
F ×1 at 0.0921 0.7835 0.9140; neighbours 1 V at 1.86 Å, 2 Li at 1.86–2.04 Å
F ×1 at 0.7618 0.4535 0.8454; neighbours 1 V at 1.86 Å, 2 Li at 1.95–2.11 Å
F ×1 at 0.5695 0.5747 0.0913; neighbours 1 V at 1.88 Å, 2 Li at 1.99 Å
F ×1 at 0.0783 0.7744 0.4209; neighbours 2 Li at 1.80–1.86 Å, 1 V at 1.90 Å
F ×1 at 0.7327 0.4623 0.3352; neighbours 1 V at 1.82 Å, 1 Li at 1.89 Å
F ×1 at 0.2499 0.5416 0.6713; neighbours 1 V at 1.76 Å, 1 Li at 2.05 Å
F ×1 at 0.9030 0.2310 0.5645; neighbours 2 Li at 1.84–2.02 Å, 1 V at 1.86 Å
F ×1 at 0.4347 0.4299 0.9001; neighbours 1 V at 1.85 Å, 2 Li at 1.94 Å
F ×1 at 0.2521 0.5698 0.1786; neighbours 1 V at 1.87 Å, 2 Li at 1.94–2.10 Å
F ×1 at 0.9089 0.2334 0.0651; neighbours 2 Li at 1.86–2.03 Å, 1 V at 1.87 Å
F ×1 at 0.4294 0.4173 0.3981; neighbours 1 V at 1.77 Å, 1 Li at 1.99 Å
F ×1 at 0.5516 0.2514 0.6592; neighbours 1 V at 1.84 Å, 2 Li at 1.94–2.11 Å
F ×1 at 0.1155 0.4454 0.8716; neighbours 2 Li at 1.81–2.07 Å, 1 V at 1.89 Å
F ×1 at 0.7775 0.0928 0.9204; neighbours 1 V at 1.78 Å, 1 Li at 2.04 Å
F ×1 at 0.5521 0.2515 0.1654; neighbours 1 V at 1.87 Å, 2 Li at 1.96–1.98 Å
F ×1 at 0.1181 0.4237 0.3880; neighbours 2 Li at 1.85–1.90 Å, 1 V at 1.89 Å
F ×1 at 0.7604 0.0802 0.4277; neighbours 3 Li at 1.91–2.27 Å, 1 V at 1.92 Å
F ×1 at 0.2602 0.2292 0.6521; neighbours 2 Li at 1.84–1.98 Å, 1 V at 1.91 Å
F ×1 at 0.2427 0.2623 0.1527; neighbours 1 V at 1.78 Å, 1 Li at 1.92 Å
F ×1 at 0.4026 0.1390 0.8812; neighbours 1 V at 1.80 Å, 1 Li at 1.91 Å
F ×1 at 0.4333 0.1225 0.3689; neighbours 1 V at 1.87 Å, 2 Li at 1.88–2.11 Å
F ×1 at 0.1020 0.0798 0.8526; neighbours 1 V at 1.78 Å, 1 Li at 1.94 Å
F ×1 at 0.0737 0.0597 0.3412; neighbours 1 V at 1.75 Å, 1 Li at 2.17 Å
Volume 99.3 Å³ per formula unit, formation energy -636 kcal/mol

### AgCuAs2O8
Space group P2_1/c (No. 14), 48 atoms in the conventional cell
Cell: a = 8.659 Å, b = 7.626 Å, c = 9.618 Å, β = 106.86 °
Cu ×4 at 0.5973 0.3036 0.9939; neighbours 4 O at 1.81–1.86 Å
Ag ×4 at 0.8578 0.6166 0.5016; neighbours 4 O at 1.94–1.97 Å
As ×4 at 0.9348 0.2591 0.6933; neighbours 4 O at 1.70 Å
As ×4 at 0.5122 0.9977 0.1943; neighbours 4 O at 1.68–1.72 Å
O ×4 at 0.8657 0.4695 0.6713; neighbours 1 As at 1.70 Å, 1 Ag at 1.97 Å
O ×4 at 0.8000 0.1132 0.5931; neighbours 1 As at 1.70 Å, 1 Cu at 1.85 Å
O ×4 at 0.9572 0.2406 0.8747; neighbours 1 As at 1.70 Å, 1 Ag at 1.94 Å
O ×4 at 0.1181 0.2407 0.6621; neighbours 1 As at 1.70 Å, 1 Ag at 1.97 Å
O ×4 at 0.3108 0.9687 0.1274; neighbours 1 As at 1.69 Å, 1 Ag at 1.97 Å
O ×4 at 0.5866 0.1899 0.1563; neighbours 1 As at 1.68 Å, 1 Cu at 1.81 Å
O ×4 at 0.5758 0.9994 0.3775; neighbours 1 As at 1.69 Å, 1 Cu at 1.85 Å
O ×4 at 0.5800 0.8152 0.1254; neighbours 1 As at 1.72 Å, 1 Cu at 1.86 Å
Volume 151.9 Å³ per formula unit, formation energy -224 kcal/mol

### MgH6BPO8
Space group R-3c (No. 167), 306 atoms in the conventional cell
Cell: a = 14.915 Å, c = 13.750 Å
Mg ×18 at 0.1644 0.3333 0.5833; neighbours 6 O at 2.01–2.12 Å
B ×18 at 0.1431 0.4764 0.9167; neighbours 4 O at 1.46–1.49 Å
P ×18 at 0.1444 0.4777 0.4167; neighbours 4 O at 1.51–1.56 Å
H ×36 at 0.0241 0.1627 0.4968; neighbours 1 O at 0.98 Å
H ×36 at 0.9679 0.3326 0.6643; neighbours 1 O at 0.98 Å
H ×36 at 0.8806 0.4395 0.9152; neighbours 1 O at 0.97 Å
O ×36 at 0.0348 0.2618 0.6643; neighbours 1 P at 1.51 Å, 1 Mg at 2.01 Å
O ×36 at 0.9318 0.3721 0.6625; neighbours 1 H at 0.98 Å, 1 B at 1.46 Å, 1 Mg at 2.07 Å
O ×36 at 0.0995 0.2046 0.4882; neighbours 2 H at 0.97 Å, 1 Mg at 2.12 Å
O ×36 at 0.2437 0.4933 0.8789; neighbours 1 B at 1.49 Å, 1 P at 1.56 Å
Volume 147.2 Å³ per formula unit, formation energy -768 kcal/mol